Relaxed crystal structure (computed, ±3 kJ/mol per atom)

### Cu9Eu2Ti12O36
Space group P-3 (No. 147), 59 atoms in the conventional cell
Cell: a = 10.398 Å, c = 6.386 Å
Eu ×2 at 0.3333 0.6667 0.6708; neighbours 12 O at 2.54–2.56 Å
Ti ×3 at 0.5000 0.5000 0.5000; neighbours 6 O at 1.94 Å
Ti ×6 at 0.8425 0.1611 0.1624; neighbours 6 O at 1.87–2.06 Å
Ti ×2 at 0.3333 0.6667 0.1596; neighbours 6 O at 1.92–1.98 Å
Ti ×1 at 0.0000 0.0000 0.5000; neighbours 6 O at 1.96 Å
Cu ×6 at 0.8317 0.1686 0.6603; neighbours 4 O at 1.95 Å
Cu ×3 at 0.5000 0.5000 0.0000; neighbours 4 O at 1.97 Å
O ×6 at 0.9560 0.2261 0.9117; neighbours 2 Ti at 1.90 Å, 1 Cu at 1.96 Å
O ×6 at 0.2935 0.8837 0.5893; neighbours 2 Ti at 1.95–2.02 Å, 1 Cu at 1.96 Å, 1 Eu at 2.54 Å
O ×6 at 0.6262 0.5522 0.2514; neighbours 2 Ti at 1.96–2.01 Å, 1 Cu at 1.97 Å, 1 Eu at 2.56 Å
O ×6 at 0.5080 0.3150 0.0140; neighbours 2 Ti at 1.92–2.06 Å, 1 Cu at 1.97 Å, 1 Eu at 2.55 Å
O ×6 at 0.8349 0.9823 0.6685; neighbours 2 Ti at 1.87–1.96 Å, 1 Cu at 1.95 Å
O ×6 at 0.1755 0.6479 0.3525; neighbours 2 Ti at 1.94–1.98 Å, 1 Cu at 1.95 Å, 1 Eu at 2.56 Å
Volume 597.9 Å³ per formula unit, formation energy -14652 kJ/mol

Relaxed crystal structures (±0.7 kcal/mol per atom)

CuReO4
Space group P-1 (No. 2), 36 atoms in the conventional cell
Cell: a = 7.155 Å, b = 8.419 Å, c = 9.651 Å, α = 97.93 °, β = 106.62 °, γ = 101.69 °
Cu ×2 at 0.9770 0.8080 0.0117; neighbours 6 O at 2.06–2.34 Å
Cu ×2 at 0.4804 0.4059 0.2309; neighbours 5 O at 1.93–2.35 Å
Cu ×2 at 0.7636 0.1912 0.4100; neighbours 6 O at 2.01–2.34 Å
Re ×2 at 0.5329 0.8038 0.1238; neighbours 4 O at 1.73–1.74 Å
Re ×2 at 0.0057 0.5025 0.2584; neighbours 4 O at 1.73–1.76 Å
Re ×2 at 0.2117 0.1032 0.3436; neighbours 4 O at 1.73–1.75 Å
O ×2 at 0.2898 0.8226 0.0508; neighbours 1 Re at 1.73 Å, 1 Cu at 2.14 Å
O ×2 at 0.9506 0.6564 0.1639; neighbours 1 Re at 1.73 Å, 1 Cu at 2.10 Å
O ×2 at 0.3659 0.2236 0.0195; neighbours 1 Re at 1.74 Å, 2 Cu at 2.20–2.34 Å
O ×2 at 0.5255 0.6329 0.2071; neighbours 1 Re at 1.74 Å, 1 Cu at 1.93 Å
O ×2 at 0.6767 0.9828 0.2536; neighbours 1 Re at 1.74 Å, 1 Cu at 2.01 Å
O ×2 at 0.0554 0.0309 0.1596; neighbours 1 Re at 1.75 Å, 2 Cu at 2.06–2.27 Å
O ×2 at 0.7815 0.3743 0.2588; neighbours 1 Re at 1.74 Å, 2 Cu at 2.17–2.27 Å
O ×2 at 0.1323 0.3845 0.1715; neighbours 1 Re at 1.76 Å, 2 Cu at 2.07–2.35 Å
O ×2 at 0.4399 0.2347 0.3506; neighbours 1 Re at 1.75 Å, 2 Cu at 1.99–2.34 Å
O ×2 at 0.2660 0.9367 0.4189; neighbours 1 Re at 1.73 Å, 1 Cu at 2.13 Å
O ×2 at 0.9114 0.7934 0.5578; neighbours 1 Re at 1.73 Å, 1 Cu at 2.23 Å
O ×2 at 0.1603 0.5920 0.4372; neighbours 1 Re at 1.73 Å, 1 Cu at 2.05 Å
Volume 88.9 Å³ per formula unit, formation energy -180 kcal/mol

---

Na2YWPO8
Space group Ibca (No. 73), 104 atoms in the conventional cell
Cell: a = 6.859 Å, b = 12.073 Å, c = 17.906 Å
Na ×16 at 0.4912 0.4492 0.8458; neighbours 6 O at 2.26–3.01 Å
Y ×8 at 0.7500 0.3215 0.0000; neighbours 8 O at 2.26–2.42 Å
P ×8 at 0.2500 0.9312 0.0000; neighbours 4 O at 1.53 Å
W ×8 at 0.0000 0.7500 0.1788; neighbours 4 O at 1.77–1.79 Å
O ×16 at 0.7613 0.5071 0.4317; neighbours 1 P at 1.53 Å, 2 Na at 2.35–2.42 Å, 1 Y at 2.41 Å
O ×16 at 0.0750 0.8521 0.9928; neighbours 1 P at 1.54 Å, 2 Y at 2.26–2.42 Å, 1 Na at 2.92 Å
O ×16 at 0.2104 0.7269 0.1217; neighbours 1 W at 1.79 Å, 1 Y at 2.27 Å, 1 Na at 3.01 Å
O ×16 at 0.9602 0.6294 0.2326; neighbours 1 W at 1.77 Å, 2 Na at 2.26–2.61 Å
Volume 185.3 Å³ per formula unit, formation energy -841 kcal/mol

---

ZnBiSbO5
Space group P2_1/c (No. 14), 32 atoms in the conventional cell
Cell: a = 5.315 Å, b = 12.011 Å, c = 8.125 Å, β = 111.94 °
Zn ×4 at 0.9513 0.9163 0.3340; neighbours 6 O at 1.97–2.28 Å
Bi ×4 at 0.4341 0.0952 0.3310; neighbours 6 O at 2.13–2.77 Å
Sb ×4 at 0.3320 0.6437 0.5369; neighbours 4 O at 1.86–1.88 Å
O ×4 at 0.7205 0.0648 0.1723; neighbours 1 Sb at 1.87 Å, 1 Zn at 2.28 Å, 1 Bi at 2.36 Å
O ×4 at 0.2006 0.9392 0.1825; neighbours 1 Sb at 1.87 Å, 1 Zn at 2.14 Å, 1 Bi at 2.32 Å
O ×4 at 0.3051 0.1822 0.8444; neighbours 1 Sb at 1.86 Å, 1 Zn at 1.97 Å, 1 Bi at 2.77 Å
O ×4 at 0.7376 0.5197 0.9822; neighbours 2 Zn at 2.09–2.16 Å, 2 Bi at 2.13–2.24 Å
O ×4 at 0.8024 0.2903 0.0082; neighbours 1 Sb at 1.88 Å, 1 Zn at 2.10 Å, 1 Bi at 2.39 Å
Volume 120.3 Å³ per formula unit, formation energy -260 kcal/mol

---

Ba2CaCuMn2F14
Space group C2/c (No. 15), 80 atoms in the conventional cell
Cell: a = 13.590 Å, b = 5.358 Å, c = 14.800 Å, β = 93.29 °
Ba ×8 at 0.1884 0.9416 0.1250; neighbours 12 F at 2.66–3.46 Å
Ca ×4 at 0.0000 0.4268 0.2500; neighbours 8 F at 2.26–2.46 Å
Mn ×8 at 0.1220 0.9817 0.3777; neighbours 6 F at 1.82–2.11 Å
Cu ×4 at 0.5000 0.0000 0.5000; neighbours 4 F at 1.89–1.92 Å
F ×8 at 0.4952 0.4265 0.8437; neighbours 1 Mn at 1.83 Å, 1 Ca at 2.35 Å, 1 Ba at 2.66 Å
F ×8 at 0.1373 0.7365 0.9536; neighbours 1 Mn at 1.89 Å, 2 Ba at 2.82–2.86 Å
F ×8 at 0.2489 0.4163 0.0924; neighbours 1 Mn at 1.82 Å, 3 Ba at 2.73–3.46 Å
F ×8 at 0.0532 0.5710 0.1178; neighbours 1 Cu at 1.89 Å, 1 Ca at 2.26 Å, 1 Ba at 2.70 Å
F ×8 at 0.1611 0.2220 0.2730; neighbours 1 Mn at 2.11 Å, 1 Ca at 2.46 Å, 2 Ba at 2.70–2.74 Å
F ×8 at 0.1217 0.7189 0.2946; neighbours 1 Mn at 1.87 Å, 1 Ca at 2.34 Å, 2 Ba at 2.97–3.15 Å
F ×8 at 0.4168 0.7117 0.5097; neighbours 1 Cu at 1.92 Å, 1 Mn at 2.06 Å, 1 Ba at 2.79 Å
Volume 269.0 Å³ per formula unit, formation energy -1532 kcal/mol